# Relaxed crystal structures (calculated, from a machine-learned potential, ±5 kJ/mol per atom)

Li2ZnIn
Space group P4/mmm (No. 123), 4 atoms in the conventional cell
Cell: a = 4.452 Å, c = 3.325 Å
Li ×2 at 0.0000 0.5000 0.0000
Zn ×1 at 0.0000 0.0000 0.5000
In ×1 at 0.5000 0.5000 0.5000
Volume 65.9 Å³ per formula unit, formation energy -81 kJ/mol

Lu5In4
Space group P6_3/mcm (No. 193), 18 atoms in the conventional cell
Cell: a = 8.995 Å, c = 6.471 Å
Lu ×4 at 0.3333 0.6667 0.5000
Lu ×6 at 0.2887 0.0000 0.7500
In ×2 at 0.0000 0.0000 0.5000
In ×6 at 0.6266 0.0000 0.7500
Volume 226.7 Å³ per formula unit, formation energy -428 kJ/mol
Same arrangement of atoms: Ti5Ga4, Th5Sn4, Hf5Sn4, Zr5Al4

LuIn3
Space group Pm-3m (No. 221), 4 atoms in the conventional cell
Cell: a = 4.519 Å
Lu ×1 at 0.5000 0.5000 0.5000
In ×3 at 0.0000 0.5000 0.0000
Volume 92.3 Å³ per formula unit, formation energy -166 kJ/mol
Same arrangement of atoms: URu3, NaCu3, MoCo3, VRh3